# Relaxed crystal structures (computed, ±4 kJ/mol per atom)

### Re
Space group Im-3m (No. 229), 2 atoms in the conventional cell
Cell: a = 3.090 Å
Re ×2 at 0.0000 0.0000 0.0000; neighbours 14 Re at 2.68–3.09 Å
Volume 14.7 Å³ per formula unit, formation energy 30 kJ/mol

---

### CsYP2O7
Space group P2_1/c (No. 14), 44 atoms in the conventional cell
Cell: a = 7.860 Å, b = 10.900 Å, c = 8.740 Å, β = 104.37 °
Cs ×4 at 0.6975 0.6873 0.5555; neighbours 11 O at 3.05–4.02 Å
Y ×4 at 0.7353 0.4015 0.2529; neighbours 6 O at 2.20–2.26 Å
P ×4 at 0.9291 0.3677 0.6837; neighbours 4 O at 1.51–1.61 Å
P ×4 at 0.6311 0.0975 0.3201; neighbours 4 O at 1.50–1.61 Å
O ×4 at 0.8221 0.0649 0.2954; neighbours 2 P at 1.61 Å, 1 Cs at 3.45 Å
O ×4 at 0.5832 0.2740 0.7567; neighbours 1 P at 1.52 Å, 1 Y at 2.26 Å, 2 Cs at 3.08–3.20 Å
O ×4 at 0.1094 0.4258 0.7286; neighbours 1 P at 1.51 Å, 1 Y at 2.23 Å, 2 Cs at 3.35–3.44 Å
O ×4 at 0.6466 0.4121 0.9943; neighbours 1 P at 1.50 Å, 1 Y at 2.20 Å, 1 Cs at 3.60 Å
O ×4 at 0.8293 0.3944 0.5161; neighbours 1 P at 1.51 Å, 1 Y at 2.24 Å, 2 Cs at 3.40–4.02 Å
O ×4 at 0.5067 0.4970 0.7249; neighbours 1 P at 1.52 Å, 1 Y at 2.25 Å, 2 Cs at 3.14–3.27 Å
O ×4 at 0.9401 0.2328 0.7256; neighbours 1 P at 1.51 Å, 1 Y at 2.23 Å, 1 Cs at 3.05 Å
Volume 181.3 Å³ per formula unit, formation energy -3240 kJ/mol

---

### FeTeO3F
Space group P2_1/c (No. 14), 24 atoms in the conventional cell
Cell: a = 5.060 Å, b = 5.049 Å, c = 12.760 Å, β = 105.53 °
Fe ×4 at 0.3907 0.7540 0.4285; neighbours 4 O at 1.93–2.05 Å, 2 F at 1.98–2.03 Å
Te ×4 at 0.1788 0.8052 0.6687; neighbours 3 O at 1.88–1.91 Å
O ×4 at 0.9563 0.3900 0.1572; neighbours 1 Te at 1.89 Å, 1 Fe at 1.93 Å
O ×4 at 0.3777 0.9321 0.5712; neighbours 1 Te at 1.91 Å, 2 Fe at 1.97–2.05 Å
O ×4 at 0.4272 0.9222 0.7974; neighbours 1 Te at 1.88 Å, 1 Fe at 1.95 Å
F ×4 at 0.2603 0.4348 0.4893; neighbours 2 Fe at 1.98–2.03 Å
Volume 78.5 Å³ per formula unit, formation energy -961 kJ/mol

---

### AgMgTiP3O12
Space group R3c (No. 161), 108 atoms in the conventional cell
Cell: a = 8.605 Å, c = 20.482 Å
Mg ×6 at 0.6667 0.3333 0.3359; neighbours 6 O at 2.12–2.13 Å
Ti ×6 at 0.6667 0.3333 0.1887; neighbours 6 O at 1.86–2.08 Å
Ag ×6 at 0.6667 0.3333 0.9770; neighbours 6 O at 2.03–2.12 Å
P ×18 at 0.6354 0.9605 0.9167; neighbours 4 O at 1.50–1.55 Å
O ×18 at 0.4752 0.1071 0.0215; neighbours 1 P at 1.50 Å, 1 Ag at 2.03 Å
O ×18 at 0.8258 0.9904 0.9276; neighbours 1 P at 1.54 Å, 1 Ti at 2.08 Å, 1 Mg at 2.12 Å
O ×18 at 0.6454 0.1426 0.9071; neighbours 1 P at 1.54 Å, 1 Ag at 2.12 Å, 1 Mg at 2.13 Å
O ×18 at 0.8563 0.3384 0.1432; neighbours 1 P at 1.55 Å, 1 Ti at 1.86 Å
Volume 218.9 Å³ per formula unit, formation energy -3971 kJ/mol

---

### Er2Te4O11
Space group C2/c (No. 15), 68 atoms in the conventional cell
Cell: a = 12.307 Å, b = 5.076 Å, c = 15.902 Å, β = 106.23 °
Er ×8 at 0.6192 0.2471 0.5370; neighbours 8 O at 2.23–2.48 Å
Te ×8 at 0.8724 0.7212 0.6267; neighbours 3 O at 1.86–1.89 Å
Te ×8 at 0.6217 0.7777 0.6999; neighbours 4 O at 1.84–2.32 Å
O ×8 at 0.1493 0.0585 0.1687; neighbours 1 Te at 1.84 Å, 1 Er at 2.25 Å
O ×8 at 0.2516 0.0600 0.3717; neighbours 2 Te at 1.89–2.32 Å, 1 Er at 2.40 Å
O ×8 at 0.2079 0.4567 0.9468; neighbours 1 Te at 1.87 Å, 2 Er at 2.28–2.33 Å
O ×8 at 0.0690 0.1075 0.4545; neighbours 1 Te at 1.86 Å, 2 Er at 2.23–2.47 Å
O ×4 at 0.0000 0.8553 0.2500; neighbours 2 Te at 2.00 Å
O ×8 at 0.0245 0.4174 0.5954; neighbours 1 Te at 1.89 Å, 2 Er at 2.37–2.48 Å
Volume 238.5 Å³ per formula unit, formation energy -3407 kJ/mol

---

### Li2MnCPO7
Space group P1 (No. 1), 48 atoms in the conventional cell
Cell: a = 4.963 Å, b = 8.386 Å, c = 12.450 Å, α = 96.44 °, β = 93.91 °, γ = 94.63 °
Li ×1 at 0.3590 0.7297 0.0324; neighbours 4 O at 1.95–2.17 Å
Li ×1 at 0.2705 0.7542 0.7261; neighbours 4 O at 1.91–2.06 Å
Li ×1 at 0.1983 0.8225 0.2656; neighbours 4 O at 1.94–2.03 Å
Li ×1 at 0.3701 0.7758 0.5031; neighbours 4 O at 1.90–2.04 Å
Li ×1 at 0.7524 0.2450 0.2738; neighbours 4 O at 1.90–2.14 Å
Li ×1 at 0.6324 0.2150 0.5112; neighbours 5 O at 1.93–2.44 Å
Li ×1 at 0.7164 0.2432 0.7694; neighbours 4 O at 1.92–2.07 Å
Li ×1 at 0.2605 0.0800 0.8989; neighbours 3 O at 1.85–1.92 Å
Mn ×1 at 0.7982 0.6548 0.3759; neighbours 6 O at 1.91–2.22 Å
Mn ×1 at 0.8213 0.6552 0.8760; neighbours 6 O at 1.92–2.29 Å
Mn ×1 at 0.2030 0.3293 0.1170; neighbours 6 O at 1.92–2.13 Å, 1 C at 2.37 Å
Mn ×1 at 0.1774 0.3443 0.6181; neighbours 6 O at 1.91–2.23 Å
P ×1 at 0.7342 0.5677 0.1184; neighbours 4 O at 1.51–1.55 Å
P ×1 at 0.7215 0.5824 0.6211; neighbours 4 O at 1.53–1.55 Å
P ×1 at 0.2861 0.4255 0.3805; neighbours 4 O at 1.51–1.56 Å
P ×1 at 0.2703 0.4148 0.8686; neighbours 4 O at 1.51–1.55 Å
C ×1 at 0.7284 0.9470 0.3771; neighbours 3 O at 1.25–1.31 Å
C ×1 at 0.7210 0.9409 0.8611; neighbours 3 O at 1.25–1.33 Å
C ×1 at 0.2314 0.0528 0.6246; neighbours 3 O at 1.25–1.35 Å
C ×1 at 0.2858 0.0583 0.1330; neighbours 3 O at 1.25–1.31 Å, 1 Mn at 2.37 Å
O ×1 at 0.9716 0.9201 0.8750; neighbours 1 C at 1.27 Å, 1 Li at 1.87 Å, 1 Mn at 2.29 Å
O ×1 at 0.9558 0.8783 0.3852; neighbours 1 C at 1.31 Å, 1 Mn at 1.96 Å, 1 Li at 2.02 Å
O ×1 at 0.3272 0.9146 0.1398; neighbours 1 C at 1.25 Å, 2 Li at 1.95 Å
O ×1 at 0.3043 0.9136 0.6286; neighbours 1 C at 1.25 Å, 2 Li at 1.90 Å
O ×1 at 0.5148 0.8463 0.3685; neighbours 1 C at 1.29 Å, 2 Li at 1.94–2.00 Å, 1 Mn at 2.22 Å
O ×1 at 0.5537 0.8073 0.8562; neighbours 1 C at 1.33 Å, 1 Mn at 1.94 Å, 1 Li at 2.06 Å
O ×1 at 0.7405 0.6908 0.5301; neighbours 1 P at 1.53 Å, 1 Mn at 1.95 Å, 1 Li at 2.04 Å
O ×1 at 0.7550 0.6819 0.0292; neighbours 1 P at 1.55 Å, 1 Mn at 1.95 Å, 1 Li at 2.04 Å
O ×1 at 0.8721 0.6596 0.2244; neighbours 1 P at 1.54 Å, 1 Mn at 1.95 Å, 1 Li at 2.03 Å
O ×1 at 0.8992 0.6583 0.7231; neighbours 1 P at 1.54 Å, 1 Li at 1.95 Å, 1 Mn at 1.97 Å
O ×1 at 0.1845 0.5882 0.4166; neighbours 1 P at 1.52 Å, 1 Li at 1.93 Å, 1 Mn at 2.09 Å
O ×1 at 0.1655 0.5780 0.9113; neighbours 1 P at 1.55 Å, 1 Mn at 1.92 Å, 1 Li at 2.00 Å
O ×1 at 0.4256 0.5638 0.6473; neighbours 1 P at 1.53 Å, 1 Li at 2.01 Å, 1 Mn at 2.11 Å
O ×1 at 0.4270 0.5356 0.1300; neighbours 1 P at 1.55 Å, 1 Mn at 1.96 Å, 1 Li at 2.17 Å
O ×1 at 0.5648 0.4420 0.8429; neighbours 1 P at 1.52 Å, 1 Li at 2.03 Å, 1 Mn at 2.09 Å
O ×1 at 0.5871 0.4511 0.3517; neighbours 1 P at 1.56 Å, 1 Mn at 1.91 Å, 1 Li at 2.14 Å
O ×1 at 0.8605 0.4126 0.0885; neighbours 1 P at 1.51 Å, 1 Mn at 1.92 Å
O ×1 at 0.8259 0.4181 0.5829; neighbours 1 P at 1.55 Å, 1 Mn at 1.94 Å, 1 Li at 1.97 Å
O ×1 at 0.2858 0.3182 0.4735; neighbours 1 P at 1.54 Å, 1 Mn at 1.91 Å, 1 Li at 2.04 Å
O ×1 at 0.1169 0.3388 0.2827; neighbours 1 P at 1.51 Å, 1 Li at 1.90 Å, 1 Mn at 2.13 Å
O ×1 at 0.0889 0.3460 0.7651; neighbours 1 P at 1.55 Å, 1 Mn at 1.91 Å, 1 Li at 1.98 Å
O ×1 at 0.2377 0.2937 0.9490; neighbours 1 P at 1.51 Å, 1 Li at 1.85 Å, 1 Mn at 2.10 Å
O ×1 at 0.4736 0.1786 0.1516; neighbours 1 C at 1.31 Å, 1 Mn at 1.98 Å, 1 Li at 1.98 Å
O ×1 at 0.4239 0.1788 0.6414; neighbours 1 C at 1.35 Å, 1 Mn at 1.95 Å, 2 Li at 2.02–2.07 Å
O ×1 at 0.7219 0.0955 0.3790; neighbours 1 C at 1.25 Å, 2 Li at 1.92 Å
O ×1 at 0.6216 0.0715 0.8530; neighbours 1 C at 1.25 Å, 2 Li at 1.92 Å
O ×1 at 0.0524 0.1055 0.1042; neighbours 1 C at 1.29 Å, 1 Mn at 1.95 Å
O ×1 at 0.9940 0.0909 0.6054; neighbours 1 C at 1.26 Å, 1 Mn at 2.23 Å, 1 Li at 2.44 Å
Volume 127.9 Å³ per formula unit, formation energy -2575 kJ/mol

---

### LiCo2O4
Space group P6_3mc (No. 186), 28 atoms in the conventional cell
Cell: a = 5.573 Å, c = 8.949 Å
Li ×2 at 0.6667 0.3333 0.3931; neighbours 4 O at 1.87 Å
Li ×2 at 0.0000 0.0000 0.4984; neighbours 4 O at 1.70–1.85 Å
Co ×6 at 0.8303 0.6607 0.7106; neighbours 6 O at 1.85–1.89 Å
Co ×2 at 0.6667 0.3333 0.9836; neighbours 6 O at 1.91–1.93 Å
O ×6 at 0.8337 0.6675 0.1021; neighbours 1 Li at 1.85 Å, 3 Co at 1.89–1.93 Å
O ×6 at 0.5211 0.4789 0.8396; neighbours 1 Li at 1.87 Å, 3 Co at 1.89 Å
O ×2 at 0.6667 0.3333 0.6037; neighbours 3 Co at 1.85 Å, 1 Li at 1.89 Å
O ×2 at 0.0000 0.0000 0.8088; neighbours 1 Li at 1.70 Å, 3 Co at 1.86 Å
Volume 60.2 Å³ per formula unit, formation energy -964 kJ/mol

---

### La3UCl3O6
Space group P6_3/m (No. 176), 26 atoms in the conventional cell
Cell: a = 9.471 Å, c = 5.591 Å
La ×6 at 0.6887 0.5967 0.2500; neighbours 6 O at 2.45–2.67 Å, 4 Cl at 3.02–3.10 Å
U ×2 at 0.3333 0.6667 0.2500; neighbours 6 O at 2.08 Å, 3 Cl at 3.49 Å
Cl ×6 at 0.7524 0.9425 0.2500; neighbours 4 La at 3.02–3.10 Å, 1 U at 3.49 Å
O ×12 at 0.5173 0.3642 0.5083; neighbours 1 U at 2.08 Å, 3 La at 2.45–2.67 Å
Volume 217.1 Å³ per formula unit, formation energy -4369 kJ/mol